Solid-state reactions, energies at 0 K (computed)

K2S + BaF2 ⟶ 2 KF + BaS   -8 ± 3 kcal/mol
BaCl2 + ZnO ⟶ BaO + ZnCl2   58 ± 1.9 kcal/mol
Ga2O3 + 2 LaI3 ⟶ 2 GaI3 + La2O3   49 ± 5 kcal/mol
Cs2Se + BeI2 ⟶ 2 CsI + BeSe   -75 ± 4 kcal/mol
3 K2S + Gd2Se3 ⟶ 3 K2Se + Gd2S3   -32 ± 10 kcal/mol
3 BeCl2 + 2 YN ⟶ Be3N2 + 2 YCl3   -93 ± 10 kcal/mol


4 LaBr3 + 3 ZrI4 ⟶ 4 LaI3 + 3 ZrBr4   2.60 ± 0.2 eV
3 LiF + YBr3 ⟶ 3 LiBr + YF3   -0.78 ± 0.07 eV
LaBr3 + NdN ⟶ LaN + NdBr3   0.79 ± 0.2 eV


2 MgI2 + ZrCl4 = 2 MgCl2 + ZrI4   -62 ± 8 kJ/mol
3 Li2S + 2 LuBr3 = 6 LiBr + Lu2S3   -318 ± 40 kJ/mol


K2S + 2 CsF ⟶ 2 KF + Cs2S
Formation energies (kcal/mol): K2S -86.7; CsF -132.7; KF -135.8; Cs2S -86.3.
ΔE = 2×(-135.8) + 1×(-86.3) − 1×(-86.7) − 2×(-132.7) ≈ -6 ± 4 kcal/mol

2 Zn3N2 + 3 ZrBr4 ⟶ 6 ZnBr2 + Zr3N4
Formation energies (kcal/mol): Zn3N2 -5.521; ZrBr4 -166.563; ZnBr2 -76.578; Zr3N4 -271.741.
ΔE = 6×(-76.578) + 1×(-271.741) − 2×(-5.521) − 3×(-166.563) ≈ -220 ± 20 kcal/mol

GaN + LuF3 ⟶ GaF3 + LuN
Formation energies (kcal/mol): GaN -31.5; LuF3 -402.3; GaF3 -271.3; LuN -92.4.
ΔE = 1×(-271.3) + 1×(-92.4) − 1×(-31.5) − 1×(-402.3) ≈ 70 ± 5 kcal/mol

2 CaTe + HfI4 ⟶ 2 CaI2 + HfTe2
Formation energies (kcal/mol): CaTe -87; HfI4 -119; CaI2 -128; HfTe2 -69.
ΔE = 2×(-128) + 1×(-69) − 2×(-87) − 1×(-119) = -32 ± 6 kcal/mol